# Crystal structures (computed, from a machine-learned potential, ±5 kJ/mol per atom)

### TaCo3
Space group P-3m1 (No. 164), 24 atoms in the conventional cell
Cell: a = 4.701 Å, c = 15.376 Å
Ta ×2 at 0.0000 0.0000 0.9078
Ta ×2 at 0.3333 0.6667 0.6496
Ta ×2 at 0.6667 0.3333 0.1591
Co ×6 at 0.1627 0.8373 0.2528
Co ×3 at 0.5000 0.5000 0.5000
Co ×3 at 0.5000 0.5000 0.0000
Co ×2 at 0.3333 0.6667 0.3753
Co ×2 at 0.6667 0.3333 0.8719
Co ×2 at 0.0000 0.0000 0.4130
Volume 49.1 Å³ per formula unit, formation energy -56 kJ/mol
Same arrangement of atoms: NbCo3

---

### SnMo5O8
Space group P2_1/c (No. 14), 56 atoms in the conventional cell
Cell: a = 7.578 Å, b = 9.329 Å, c = 9.974 Å, β = 110.29 °
Sn ×4 at 0.7635 0.9578 0.0120
Mo ×4 at 0.5079 0.6213 0.0858
Mo ×4 at 0.3150 0.6273 0.7961
Mo ×4 at 0.6820 0.6165 0.8864
Mo ×4 at 0.1293 0.8696 0.4784
Mo ×4 at 0.1179 0.1144 0.3191
O ×4 at 0.9086 0.5004 0.8604
O ×4 at 0.1015 0.7470 0.3181
O ×4 at 0.7086 0.7506 0.7229
O ×4 at 0.3052 0.7522 0.6205
O ×4 at 0.8997 0.7575 0.5178
O ×4 at 0.4882 0.4927 0.7367
O ×4 at 0.8972 0.0052 0.8500
O ×4 at 0.5122 0.7357 0.4312
Volume 165.4 Å³ per formula unit, formation energy -2395 kJ/mol